# Relaxed crystal structures (computed, from a machine-learned potential, ±3 kJ/mol per atom)

NaBaSmWO6
Space group F-43m (No. 216), 40 atoms in the conventional cell
Cell: a = 8.369 Å
Ba ×4 at 0.0000 0.0000 0.5000; neighbours 12 O at 2.96 Å
Na ×4 at 0.5000 0.0000 0.5000; neighbours 12 O at 2.96 Å
Sm ×4 at 0.2500 0.2500 0.7500; neighbours 6 O at 2.27 Å
W ×4 at 0.2500 0.7500 0.7500; neighbours 6 O at 1.92 Å
O ×24 at 0.0210 0.7500 0.7500; neighbours 1 W at 1.92 Å, 1 Sm at 2.27 Å, 2 Na at 2.96 Å, 2 Ba at 2.96 Å
Volume 146.5 Å³ per formula unit, formation energy -2772 kJ/mol
Same arrangement of atoms: KEuFeHfO6, KLaFeZrO6, NaBaPrWO6, SrHfTiSnO6

MgMnV3O8
Space group P1 (No. 1), 13 atoms in the conventional cell
Cell: a = 5.346 Å, b = 5.358 Å, c = 6.702 Å, α = 97.64 °, β = 96.11 °, γ = 100.89 °
Mg ×1 at 0.4235 0.9979 0.1451; neighbours 4 O at 1.90–2.04 Å
Mn ×1 at 0.0229 0.4046 0.0792; neighbours 5 O at 1.97–2.50 Å
V ×1 at 0.8792 0.8818 0.8382; neighbours 5 O at 1.67–2.08 Å
V ×1 at 0.6044 0.5664 0.3797; neighbours 4 O at 1.65–1.78 Å
V ×1 at 0.4387 0.0949 0.6639; neighbours 4 O at 1.74–1.97 Å
O ×1 at 0.8855 0.5741 0.8503; neighbours 1 V at 1.67 Å, 1 Mn at 2.02 Å
O ×1 at 0.8992 0.5939 0.3229; neighbours 1 V at 1.65 Å, 1 Mn at 2.04 Å
O ×1 at 0.6261 0.0793 0.9239; neighbours 2 V at 1.94–1.96 Å, 1 Mg at 1.97 Å, 1 Mn at 2.50 Å
O ×1 at 0.5053 0.2407 0.4154; neighbours 2 V at 1.78–1.97 Å, 1 Mg at 2.04 Å
O ×1 at 0.5970 0.7985 0.5856; neighbours 3 V at 1.74–2.08 Å
O ×1 at 0.4095 0.6304 0.1785; neighbours 1 V at 1.73 Å, 1 Mg at 2.00 Å, 1 Mn at 2.17 Å
O ×1 at 0.1115 0.0458 0.6832; neighbours 2 V at 1.74–1.87 Å
O ×1 at 0.0868 0.0538 0.0757; neighbours 1 V at 1.86 Å, 1 Mg at 1.90 Å, 1 Mn at 1.97 Å
Volume 185.1 Å³ per formula unit, formation energy -2944 kJ/mol